Crystal structure (computed, machine-learned potential, ±5 kJ/mol per atom)

### H7ClO3
Space group Cc (No. 9), 44 atoms in the conventional cell
Cell: a = 8.223 Å, b = 11.289 Å, c = 6.213 Å, β = 128.70 °
H ×4; neighbours 1 O at 0.98 Å
H ×4; neighbours 1 O at 0.98 Å
H ×4; neighbours 1 O at 0.98 Å
H ×4; neighbours 1 O at 0.97 Å
H ×4; neighbours 1 O at 1.03 Å
H ×4; neighbours 1 O at 1.00 Å
H ×4; neighbours 1 O at 1.02 Å
Cl ×4
O ×4; neighbours 2 H at 0.98 Å
O ×4; neighbours 2 H at 0.97 Å
O ×4; neighbours 3 H at 1.00–1.03 Å
Volume 112.5 Å³ per formula unit, formation energy -1110 kJ/mol